## Mixtures of solids and their lowest-energy products at 0 K (calculated, machine-learned potential)

SnI4 + Tc: no products of lower energy found

BeO + Pm2O3: no products of lower energy found

ThCl4 + CCl3: no products of lower energy found

H2Se + Sn -> H2 + SnSe
Formation energies (eV): H2Se 0.01; Sn 0.00; H2 0.00; SnSe -0.99.
ΔE = 1×(0.00) + 1×(-0.99) − 1×(0.01) − 1×(0.00) = -1.00 ± 0.2 eV

HgO + CdO → CdHgO2
Formation energies (eV): HgO -0.93; CdO -2.66; CdHgO2 -3.62.
ΔE = 1×(-3.62) − 1×(-0.93) − 1×(-2.66) = -0.03 ± 0.07 eV

3 SiSe2 + 4 Sm → 3 Si + 2 Sm2Se3
Formation energies (eV): SiSe2 -1.57; Sm 0.00; Si 0.00; Sm2Se3 -10.88.
ΔE = 3×(0.00) + 2×(-10.88) − 3×(-1.57) − 4×(0.00) = -17.05 ± 0.5 eV

TlF3 + Ni → TlNiF3
Formation energies (eV): TlF3 -7.61; Ni 0.00; TlNiF3 -10.37.
ΔE = 1×(-10.37) − 1×(-7.61) − 1×(0.00) = -2.76 ± 0.1 eV

Ga2S3 + TiS2: no products of lower energy found
SbI3 + CoI2: no products of lower energy found
ErCl3 + HgCl2: no products of lower energy found
Dy2S3 + Y ⟶ 2 DyS + YS   -168 ± 20 kJ/mol
InBr3 + TbBr3: no products of lower energy found
2 MoO2 + PtO2 ⟶ Pt + 2 MoO3   -164 ± 17 kJ/mol
SmI3 + CaI2: no products of lower energy found
AcCl3 + ErCl3: no products of lower energy found